## M2TlAuI6 in Fm-3m (No. 225): M = K, Rb and Cs (computed, ±3 kJ/mol per atom)

compound	a (Å)	M–I distance (Å)	energy of formation (kJ/mol)
K2TlAuI6	11.683	4.13	-673
Rb2TlAuI6	11.702	4.14	-727
Cs2TlAuI6	11.738	4.15	-800

---

## Numbers of I neighbours of Au, 60 sites with I alone

2: share 7%. 3: share 15%. 4: share 32%. 6: share 47%.

---

## Crystal structures of Au7P10I (±12 kJ/mol)

1) P-62m, 368.3 Å³ per formula unit, relative energy 34.4 kJ/mol
   P: 3 P at 2.19 Å, 1 Au at 2.31 Å
   P: 2 P at 2.19 Å, 2 Au at 2.33 Å
   Au: 2 P at 2.31 Å
   Au: 3 P at 2.34 Å, 1 I at 3.03 Å
   Au: 2 P at 2.33 Å, 4 Au at 3.11 Å
   I: 2 Au at 3.03 Å
2) P-31m, 365.4 Å³ per formula unit, relative energy 0.0 kJ/mol
   P: 2 P at 2.20 Å, 2 Au at 2.33 Å
   P: 3 P at 2.20 Å, 1 Au at 2.31 Å
   Au: 3 P at 2.33 Å, 1 I at 3.05 Å
   Au: 2 P at 2.33 Å, 4 Au at 3.08 Å
   Au: 2 P at 2.31 Å
   I: 2 Au at 3.05 Å

---

## T2YAuI6 in Fm-3m (No. 225): T = K, Rb and Cs (±0.03 eV/atom)

compound	a (Å)	volume per formula unit (Å³)	T–I distance (Å)	formation energy from the elements (eV/atom)
K2YAuI6	11.820	412.9	4.18	-1.175
Rb2YAuI6	11.834	414.3	4.18	-1.231
Cs2YAuI6	11.867	417.8	4.20	-1.309

---

## Crystal structures of CsAuI4O12 (±7 meV/atom)

a) C2, 300.7 Å³ per formula unit, relative energy 3 meV/atom; a = 13.648 Å, b = 5.521 Å, c = 8.431 Å, β = 108.8 °
   Cs: 12 O at 2.95–3.48 Å
   Au: 4 O at 1.97 Å
   I: 3 O at 1.78–1.89 Å
   O: 1 I at 1.78–1.89 Å, 0 to 1 Au at 1.97 Å, 0 to 2 Cs at 2.95–3.48 Å

b) P-1, 299.6 Å³ per formula unit, relative energy 0 meV/atom; a = 7.630 Å, b = 7.852 Å, c = 10.797 Å, α = 75.9 °, β = 72.8 °, γ = 85.4 °
   Cs: 11 O at 3.01–3.70 Å
   Au: 4 O at 1.97 Å
   I: 3 to 4 O at 1.77–2.37 Å
   O: 1 to 2 I at 1.77–2.37 Å, 0 to 1 Au at 1.97 Å, 0 to 2 Cs at 3.01–3.70 Å

---

## ZAuIn in P-62m (No. 189): Z = La, Pr, Sm, Gd, Dy, Er and Lu (±0.05 eV/atom)

{"compound": "LaAuIn", "a (Å)": "7.709", "c (Å)": "4.276", "Z–Au distance (Å)": "3.16", "energy of formation (eV/atom)": "-0.813"}
{"compound": "PrAuIn", "a (Å)": "7.652", "c (Å)": "4.175", "Z–Au distance (Å)": "3.11", "energy of formation (eV/atom)": "-0.829"}
{"compound": "SmAuIn", "a (Å)": "7.623", "c (Å)": "4.081", "Z–Au distance (Å)": "3.08", "energy of formation (eV/atom)": "-0.837"}
{"compound": "GdAuIn", "a (Å)": "7.612", "c (Å)": "4.019", "Z–Au distance (Å)": "3.06", "energy of formation (eV/atom)": "-0.838"}
{"compound": "DyAuIn", "a (Å)": "7.613", "c (Å)": "3.939", "Z–Au distance (Å)": "3.04", "energy of formation (eV/atom)": "-0.844"}
{"compound": "ErAuIn", "a (Å)": "7.598", "c (Å)": "3.889", "Z–Au distance (Å)": "3.02", "energy of formation (eV/atom)": "-0.842"}
{"compound": "LuAuIn", "a (Å)": "7.587", "c (Å)": "3.800", "Z–Au distance (Å)": "2.99", "energy of formation (eV/atom)": "-0.808"}

---

## Relaxed crystal structure (±0.05 eV per atom)

Li2AuIn
Space group F-43m (No. 216), 16 atoms in the conventional cell
Cell: a = 6.396 Å
Li ×4 at 0.0000 0.5000 0.0000; neighbours 4 In at 2.77 Å, 4 Li at 2.77 Å, 6 Au at 3.20 Å
Li ×4 at 0.2500 0.7500 0.2500; neighbours 4 Au at 2.77 Å, 4 Li at 2.77 Å, 6 In at 3.20 Å
In ×4 at 0.2500 0.2500 0.2500; neighbours 10 Li at 2.77–3.20 Å, 4 Au at 2.77 Å
Au ×4 at 0.0000 0.5000 0.5000; neighbours 10 Li at 2.77–3.20 Å, 4 In at 2.77 Å
Volume 65.4 Å³ per formula unit, formation energy -1.86 eV per formula unit

---

## Relaxed crystal structures (±5 kJ/mol per atom)

### KAu4In6
Space group P-6m2 (No. 187), 11 atoms in the conventional cell
Cell: a = 7.996 Å, c = 4.399 Å
K ×1; neighbours 12 In at 3.48–4.02 Å, 6 Au at 3.61 Å, 2 K at 4.40 Å
In ×3; neighbours 5 Au at 2.77–2.84 Å, 6 In at 3.19–3.30 Å, 2 K at 4.02 Å
In ×3; neighbours 4 Au at 2.79–2.92 Å, 6 In at 3.30–3.33 Å, 2 K at 3.48 Å
Au ×3; neighbours 6 In at 2.79–2.84 Å, 2 Au at 3.03 Å, 2 K at 3.61 Å
Au ×1; neighbours 9 In at 2.77–2.92 Å
Volume 243.6 Å³ per formula unit, formation energy -291 kJ/mol

---

### K3Au5In
Space group Imma (No. 74), 36 atoms in the conventional cell
Cell: a = 5.520 Å, b = 19.548 Å, c = 8.362 Å
K ×8; neighbours 10 Au at 3.27–3.63 Å, 4 K at 3.48–4.00 Å, 3 In at 3.63–4.22 Å
K ×4; neighbours 4 K at 3.50–3.78 Å, 10 Au at 3.51–4.05 Å, 3 In at 3.65–3.82 Å
In ×4; neighbours 2 Au at 2.65 Å, 2 In at 3.10 Å, 9 K at 3.63–4.22 Å
Au ×4; neighbours 6 Au at 2.79–2.85 Å, 6 K at 3.41–3.58 Å
Au ×8; neighbours 6 Au at 2.76–2.79 Å, 6 K at 3.42–4.05 Å
Au ×8; neighbours 1 In at 2.65 Å, 3 Au at 2.77–2.85 Å, 6 K at 3.27–3.63 Å
Volume 225.5 Å³ per formula unit, formation energy -179 kJ/mol

---

### KAu4In2
Space group I4/mcm (No. 140), 28 atoms in the conventional cell
Cell: a = 8.579 Å, c = 8.332 Å
K ×4; neighbours 8 Au at 3.35 Å, 8 In at 3.88 Å, 2 K at 4.17 Å
In ×8; neighbours 8 Au at 2.79–2.90 Å, 4 K at 3.88 Å
Au ×16; neighbours 4 Au at 2.75–2.92 Å, 4 In at 2.79–2.90 Å, 2 K at 3.35 Å
Volume 153.3 Å³ per formula unit, formation energy -162 kJ/mol
Same arrangement of atoms: RbAu4In2, KAu4Sn2